## Relaxed crystal structures (calculated, machine-learned potential, ±0.05 eV/atom)

### MgLa2TiO6
Space group R-3 (No. 148), 30 atoms in the conventional cell
Cell: a = 5.566 Å, c = 13.366 Å
La ×6 at 0.0000 0.0000 0.2501; neighbours 12 O at 2.41–3.16 Å
Mg ×3 at 0.0000 0.0000 0.5000; neighbours 6 O at 2.04 Å
Ti ×3 at 0.3333 0.6667 0.6667; neighbours 6 O at 1.94 Å
O ×18 at 0.1038 0.7607 0.5845; neighbours 1 Ti at 1.94 Å, 1 Mg at 2.04 Å, 4 La at 2.41–3.16 Å
Volume 119.5 Å³ per formula unit, formation energy −3.604 eV/atom
Same arrangement of atoms: ZnLa2MnO6, Ba2BiNbO6, MgLa2SnO6, Sr2CrOsO6

---

### LiCoP2O7
Space group P1 (No. 1), 44 atoms in the conventional cell
Cell: a = 6.271 Å, b = 9.161 Å, c = 10.455 Å, α = 65.12 °, β = 85.66 °, γ = 73.74 °
Li ×1 at 0.1755 0.0376 0.5053; neighbours 3 O at 1.86–1.96 Å
Li ×1 at 0.8080 0.9552 0.5104; neighbours 3 O at 1.86–1.96 Å
Li ×1 at 0.5049 0.4948 0.0015; neighbours 5 O at 2.00–2.45 Å
Li ×1 at 0.9938 0.9945 0.0090; neighbours 4 O at 1.92 Å
Co ×1 at 0.7059 0.8939 0.2311; neighbours 6 O at 1.86–2.16 Å
Co ×1 at 0.6235 0.5065 0.2576; neighbours 6 O at 1.91–2.06 Å
Co ×1 at 0.3568 0.4871 0.7564; neighbours 6 O at 1.90–2.05 Å
Co ×1 at 0.2779 0.0986 0.7853; neighbours 6 O at 1.86–2.15 Å
P ×1 at 0.8811 0.4319 0.7127; neighbours 4 O at 1.51–1.59 Å
P ×1 at 0.6920 0.8059 0.9591; neighbours 4 O at 1.50–1.59 Å
P ×1 at 0.8909 0.1885 0.2107; neighbours 4 O at 1.49–1.60 Å
P ×1 at 0.5817 0.6878 0.4771; neighbours 4 O at 1.50–1.58 Å
P ×1 at 0.4006 0.3046 0.5386; neighbours 4 O at 1.50–1.58 Å
P ×1 at 0.0938 0.8042 0.8046; neighbours 4 O at 1.49–1.60 Å
P ×1 at 0.2930 0.1868 0.0565; neighbours 4 O at 1.50–1.59 Å
P ×1 at 0.1004 0.5611 0.3039; neighbours 4 O at 1.51–1.59 Å
O ×1 at 0.0176 0.8965 0.6523; neighbours 1 P at 1.49 Å, 2 Li at 1.86–1.96 Å
O ×1 at 0.9087 0.7229 0.8990; neighbours 2 P at 1.59–1.60 Å
O ×1 at 0.9323 0.4856 0.2751; neighbours 1 P at 1.52 Å, 1 Co at 1.91 Å
O ×1 at 0.9885 0.2566 0.7245; neighbours 1 P at 1.51 Å, 1 Co at 1.93 Å
O ×1 at 0.7573 0.8882 0.0435; neighbours 1 P at 1.52 Å, 1 Li at 1.93 Å, 1 Co at 1.98 Å
O ×1 at 0.7928 0.5369 0.5519; neighbours 2 P at 1.58 Å
O ×1 at 0.6381 0.8500 0.4477; neighbours 1 P at 1.52 Å, 1 Li at 1.93 Å, 1 Co at 2.16 Å
O ×1 at 0.5523 0.9392 0.8278; neighbours 1 P at 1.52 Å, 1 Co at 1.86 Å
O ×1 at 0.6782 0.4485 0.7986; neighbours 1 P at 1.51 Å, 1 Co at 2.00 Å, 1 Li at 2.45 Å
O ×1 at 0.8581 0.0723 0.1490; neighbours 1 P at 1.52 Å, 1 Li at 1.93 Å, 1 Co at 1.97 Å
O ×1 at 0.5926 0.6659 0.0477; neighbours 1 P at 1.50 Å, 1 Li at 2.04 Å, 1 Co at 2.05 Å
O ×1 at 0.6870 0.3370 0.1793; neighbours 1 P at 1.52 Å, 1 Co at 1.98 Å, 1 Li at 2.00 Å
O ×1 at 0.5633 0.6926 0.3283; neighbours 1 P at 1.55 Å, 2 Co at 2.06–2.11 Å
O ×1 at 0.5960 0.3362 0.4504; neighbours 1 P at 1.50 Å, 1 Co at 1.99 Å
O ×1 at 0.3853 0.6564 0.5645; neighbours 1 P at 1.50 Å, 1 Co at 1.99 Å
O ×1 at 0.4197 0.3007 0.6872; neighbours 1 P at 1.55 Å, 2 Co at 2.05–2.11 Å
O ×1 at 0.2977 0.6562 0.8348; neighbours 1 P at 1.52 Å, 1 Co at 1.98 Å, 1 Li at 2.00 Å
O ×1 at 0.3914 0.3266 0.9661; neighbours 1 P at 1.50 Å, 1 Li at 2.04 Å, 1 Co at 2.05 Å
O ×1 at 0.3040 0.5464 0.2183; neighbours 1 P at 1.51 Å, 1 Co at 1.98 Å
O ×1 at 0.1274 0.9198 0.8669; neighbours 1 P at 1.52 Å, 1 Li at 1.93 Å, 1 Co at 1.97 Å
O ×1 at 0.4331 0.0550 0.1882; neighbours 1 P at 1.52 Å, 1 Co at 1.86 Å
O ×1 at 0.1879 0.4541 0.4647; neighbours 2 P at 1.58 Å
O ×1 at 0.3447 0.1418 0.5694; neighbours 1 P at 1.52 Å, 1 Li at 1.92 Å, 1 Co at 2.15 Å
O ×1 at 0.2285 0.1024 0.9738; neighbours 1 P at 1.52 Å, 1 Li at 1.92 Å, 1 Co at 1.98 Å
O ×1 at 0.9939 0.7359 0.2939; neighbours 1 P at 1.51 Å, 1 Co at 1.92 Å
O ×1 at 0.0489 0.5090 0.7397; neighbours 1 P at 1.52 Å, 1 Co at 1.90 Å
O ×1 at 0.0760 0.2699 0.1163; neighbours 2 P at 1.59–1.60 Å
O ×1 at 0.9659 0.0971 0.3632; neighbours 1 P at 1.49 Å, 2 Li at 1.86–1.96 Å
Volume 130.6 Å³ per formula unit, formation energy −2.210 eV/atom

---

### SmTiFe5Co6
Space group Imm2 (No. 44), 26 atoms in the conventional cell
Cell: a = 4.710 Å, b = 8.505 Å, c = 8.396 Å
Sm ×2 at 0.0000 0.5000 0.0023; neighbours 9 Co at 2.91–3.05 Å, 10 Fe at 3.04–3.21 Å, 1 Ti at 3.17 Å, 2 Sm at 4.71 Å
Ti ×2 at 0.0000 0.5000 0.6246; neighbours 9 Co at 2.31–2.84 Å, 4 Fe at 2.66 Å, 1 Sm at 3.17 Å
Fe ×8 at 0.2484 0.2499 0.2530; neighbours 3 Fe at 2.34–2.44 Å, 6 Co at 2.41–2.60 Å, 1 Ti at 2.66 Å, 2 Sm at 3.21 Å
Fe ×2 at 0.5000 0.5000 0.2318; neighbours 4 Fe at 2.44 Å, 6 Co at 2.55–2.71 Å, 2 Sm at 3.04 Å
Co ×4 at 0.0000 0.7759 0.5025; neighbours 5 Fe at 2.41–2.71 Å, 1 Ti at 2.56 Å, 4 Co at 2.62–2.69 Å, 2 Sm at 3.03 Å
Co ×2 at 0.5000 0.5000 0.7760; neighbours 4 Fe at 2.43 Å, 4 Co at 2.61–2.69 Å, 2 Ti at 2.68 Å, 2 Sm at 3.03 Å
Co ×4 at 0.5000 0.3588 0.4995; neighbours 6 Co at 2.40–2.93 Å, 5 Fe at 2.55–2.60 Å, 2 Ti at 2.84 Å, 1 Sm at 3.05 Å
Co ×2 at 0.0000 0.5000 0.3493; neighbours 1 Ti at 2.31 Å, 6 Fe at 2.55 Å, 6 Co at 2.68–2.93 Å, 1 Sm at 2.91 Å
Volume 168.2 Å³ per formula unit, formation energy −0.096 eV/atom